Relaxed crystal structures (computed, ±6 kJ/mol per atom)

### Fe65B6N6
Space group P1 (No. 1), 77 atoms in the conventional cell
Cell: a = 4.830 Å, b = 6.265 Å, c = 30.590 Å, α = 89.18 °, β = 87.98 °, γ = 78.54 °
Fe: neighbours 10 to 14 Fe at 2.43–2.94 Å
B: neighbours 3 N at 1.40 Å
N: neighbours 3 B at 1.40 Å
Volume 906.6 Å³ per formula unit, formation energy -441 kJ/mol

---

### NaCaTbWO6
Space group F-43m (No. 216), 40 atoms in the conventional cell
Cell: a = 8.213 Å
Na ×4 at 0.5000 0.5000 0.5000; neighbours 12 O at 2.91 Å
Ca ×4 at 0.5000 0.5000 0.0000; neighbours 12 O at 2.91 Å
Tb ×4 at 0.7500 0.7500 0.2500; neighbours 6 O at 2.20 Å
W ×4 at 0.2500 0.2500 0.7500; neighbours 6 O at 1.90 Å
O ×24 at 0.5181 0.7500 0.7500; neighbours 1 W at 1.90 Å, 1 Tb at 2.20 Å, 2 Na at 2.91 Å, 2 Ca at 2.91 Å
Volume 138.5 Å³ per formula unit, formation energy -2688 kJ/mol
Same arrangement of atoms: NaSnNbWO6, BaEuHfZrO6, BaCaYNbO6, BaSrHfSnO6

---

### SrNd4Si3O13
Space group P6_3 (No. 173), 42 atoms in the conventional cell
Cell: a = 9.514 Å, c = 7.080 Å
Sr ×2 at 0.6667 0.3333 0.4992; neighbours 9 O at 2.50–2.82 Å
Nd ×2 at 0.3333 0.6667 0.4991; neighbours 9 O at 2.39–2.86 Å
Nd ×6 at 0.9898 0.7575 0.2514; neighbours 7 O at 2.26–2.63 Å
Si ×6 at 0.6025 0.6308 0.2486; neighbours 4 O at 1.61–1.63 Å
O ×6 at 0.6622 0.7498 0.4332; neighbours 1 Si at 1.63 Å, 3 Nd at 2.40–2.86 Å
O ×6 at 0.3411 0.2471 0.5676; neighbours 1 Si at 1.63 Å, 2 Nd at 2.40–2.50 Å, 1 Sr at 2.82 Å
O ×6 at 0.6862 0.5195 0.2381; neighbours 1 Si at 1.61 Å, 2 Nd at 2.39–2.63 Å, 1 Sr at 2.50 Å
O ×6 at 0.4057 0.5261 0.2613; neighbours 1 Si at 1.62 Å, 2 Nd at 2.43–2.45 Å, 1 Sr at 2.57 Å
O ×2 at 0.0000 0.0000 0.2509; neighbours 3 Nd at 2.26 Å
Volume 277.5 Å³ per formula unit, formation energy -7387 kJ/mol

---

### U2Zn17
Space group P6_3/mmc (No. 194), 114 atoms in the conventional cell
Cell: a = 8.934 Å, c = 26.234 Å
U ×2 at 0.6667 0.3333 0.2500; neighbours 20 Zn at 3.08–3.38 Å
U ×4 at 0.6667 0.3333 0.9151; neighbours 19 Zn at 3.09–3.43 Å, 1 U at 4.33 Å
U ×2 at 0.6667 0.3333 0.7500; neighbours 18 Zn at 3.13–3.46 Å, 2 U at 4.33 Å
U ×4 at 0.0000 0.0000 0.4181; neighbours 19 Zn at 3.10–3.43 Å, 1 U at 4.30 Å
Zn ×12 at 0.6582 0.8291 0.1594; neighbours 9 Zn at 2.54–2.85 Å, 3 U at 3.18–3.46 Å
Zn ×12 at 0.3244 0.1622 0.9926; neighbours 9 Zn at 2.54–2.85 Å, 3 U at 3.18–3.43 Å
Zn ×24 at 0.9630 0.3333 0.0833; neighbours 10 Zn at 2.57–2.96 Å, 2 U at 3.16 Å
Zn ×4 at 0.6667 0.3333 0.3673; neighbours 13 Zn at 2.62–2.95 Å, 1 U at 3.08 Å
Zn ×12 at 0.0098 0.5049 0.1740; neighbours 9 Zn at 2.54–2.87 Å, 3 U at 3.20–3.43 Å
Zn ×12 at 0.6661 0.8331 0.8333; neighbours 10 Zn at 2.57–2.73 Å, 2 U at 3.38–3.41 Å
Zn ×4 at 0.0000 0.0000 0.1999; neighbours 13 Zn at 2.63–2.96 Å, 1 U at 3.10 Å
Zn ×6 at 0.5000 0.0000 0.5000; neighbours 10 Zn at 2.57–2.72 Å, 2 U at 3.41 Å
Zn ×12 at 0.0040 0.7056 0.2500; neighbours 10 Zn at 2.59–2.96 Å, 2 U at 3.13–3.18 Å
Zn ×4 at 0.6667 0.3333 0.4671; neighbours 13 Zn at 2.62–2.96 Å, 1 U at 3.09 Å
Volume 302.2 Å³ per formula unit, formation energy -248 kJ/mol

---

### Na4ScNbSi3O12
Space group R3c (No. 161), 126 atoms in the conventional cell
Cell: a = 9.081 Å, c = 21.653 Å
Na ×18 at 0.6384 0.0100 0.2446; neighbours 7 O at 2.38–2.98 Å
Na ×6 at 0.3333 0.6667 0.1634; neighbours 6 O at 2.39–2.44 Å
Sc ×6 at 0.3333 0.6667 0.0214; neighbours 6 O at 2.01–2.13 Å
Nb ×6 at 0.3333 0.6667 0.3125; neighbours 6 O at 1.93–2.04 Å
Si ×18 at 0.2932 0.9947 0.2521; neighbours 4 O at 1.58–1.68 Å
O ×18 at 0.5321 0.6706 0.9789; neighbours 1 Si at 1.58 Å, 1 Sc at 2.01 Å, 1 Na at 2.38 Å
O ×18 at 0.1403 0.6444 0.3579; neighbours 1 Si at 1.68 Å, 1 Nb at 1.93 Å, 2 Na at 2.77–2.98 Å
O ×18 at 0.3434 0.4902 0.0833; neighbours 1 Si at 1.60 Å, 1 Sc at 2.13 Å, 3 Na at 2.39–2.50 Å
O ×18 at 0.3025 0.8188 0.2507; neighbours 1 Si at 1.64 Å, 1 Nb at 2.04 Å, 3 Na at 2.44–2.65 Å
Volume 257.7 Å³ per formula unit, formation energy -5970 kJ/mol
Same arrangement of atoms: Na4InTaSi3O12, Na4MgInP3O12, Na4MgScP3O12, Na4InNbSi3O12

---

### CsInTe3O8
Space group P-1 (No. 2), 26 atoms in the conventional cell
Cell: a = 5.786 Å, b = 7.725 Å, c = 11.229 Å, α = 79.21 °, β = 89.39 °, γ = 69.37 °
Cs ×2 at 0.1695 0.1141 0.8388; neighbours 11 O at 2.95–4.02 Å
In ×1 at 0.5000 0.5000 0.0000; neighbours 6 O at 2.14–2.16 Å
In ×1 at 0.0000 0.5000 0.5000; neighbours 6 O at 2.15 Å
Te ×2 at 0.7766 0.9917 0.5791; neighbours 4 O at 1.86–2.14 Å
Te ×2 at 0.9253 0.6737 0.8479; neighbours 3 O at 1.86–1.90 Å
Te ×2 at 0.4840 0.5250 0.6640; neighbours 3 O at 1.86 Å
O ×2 at 0.8174 0.7415 0.5805; neighbours 1 Te at 1.86 Å, 1 In at 2.15 Å
O ×2 at 0.7618 0.9272 0.7659; neighbours 2 Te at 1.90–2.07 Å, 2 Cs at 3.35–3.38 Å
O ×2 at 0.1098 0.9686 0.6029; neighbours 2 Te at 1.89–2.14 Å, 1 Cs at 3.13 Å
O ×2 at 0.7132 0.6824 0.9737; neighbours 1 Te at 1.86 Å, 1 In at 2.16 Å, 2 Cs at 3.06–3.76 Å
O ×2 at 0.1671 0.7257 0.9260; neighbours 1 Te at 1.86 Å, 1 In at 2.14 Å, 2 Cs at 2.98–3.42 Å
O ×2 at 0.6006 0.4258 0.8255; neighbours 1 Te at 1.86 Å, 1 In at 2.16 Å, 2 Cs at 3.31–4.02 Å
O ×2 at 0.7573 0.3710 0.5944; neighbours 1 Te at 1.88 Å, 1 In at 2.16 Å, 1 Cs at 3.45 Å
O ×2 at 0.2751 0.3925 0.6499; neighbours 1 Te at 1.86 Å, 1 In at 2.16 Å, 1 Cs at 2.95 Å
Volume 230.3 Å³ per formula unit, formation energy -1837 kJ/mol

Relaxed crystal structures (±0.05 eV per atom)

Li2FeF6
Space group C2/m (No. 12), 18 atoms in the conventional cell
Cell: a = 4.827 Å, b = 8.463 Å, c = 4.397 Å, β = 93.38 °
Li ×4 at 0.5000 0.8143 0.5000; neighbours 6 F at 1.90–2.28 Å
Fe ×2 at 0.5000 0.5000 0.0000; neighbours 6 F at 1.74–1.88 Å
F ×8 at 0.1665 0.8441 0.2529; neighbours 1 Fe at 1.88 Å, 2 Li at 1.90–1.93 Å
F ×4 at 0.2896 0.0000 0.7832; neighbours 1 Fe at 1.74 Å, 2 Li at 2.28 Å
Volume 89.7 Å³ per formula unit, formation energy -22.74 eV per formula unit

PrTi2Al20
Space group Fd-3m (No. 227), 184 atoms in the conventional cell, origin choice 2
Cell: a = 14.625 Å
Pr ×8 at 0.3750 0.8750 0.8750; neighbours 16 Al at 3.17–3.23 Å
Ti ×16 at 0.5000 0.2500 0.7500; neighbours 12 Al at 2.59–2.84 Å
Al ×48 at 0.8750 0.3750 0.2373; neighbours 2 Ti at 2.59 Å, 10 Al at 2.73–2.87 Å
Al ×96 at 0.6749 0.3092 0.8092; neighbours 8 Al at 2.72–2.95 Å, 1 Ti at 2.84 Å, 1 Pr at 3.23 Å
Al ×16 at 0.0000 0.2500 0.7500; neighbours 2 Pr at 3.17 Å
Volume 391.1 Å³ per formula unit, formation energy -5.93 eV per formula unit

Zr7N4Se8
Space group P1 (No. 1), 19 atoms in the conventional cell
Cell: a = 6.885 Å, b = 7.673 Å, c = 8.006 Å, α = 108.07 °, β = 102.86 °, γ = 99.74 °
Zr ×1 at 0.9960 0.9112 0.0716; neighbours 3 N at 2.01–2.12 Å, 2 Se at 2.76–2.89 Å
Zr ×1 at 0.3899 0.7214 0.8849; neighbours 2 N at 2.19–2.25 Å, 5 Se at 2.66–2.92 Å
Zr ×1 at 0.8683 0.4815 0.6434; neighbours 2 N at 2.00–2.31 Å, 4 Se at 2.67–2.95 Å
Zr ×1 at 0.7393 0.8534 0.3444; neighbours 3 N at 2.09–2.29 Å, 4 Se at 2.74–3.02 Å
Zr ×1 at 0.6214 0.3582 0.1772; neighbours 1 N at 2.13 Å, 5 Se at 2.54–2.86 Å
Zr ×1 at 0.1065 0.6278 0.3505; neighbours 2 N at 2.13 Å, 4 Se at 2.61–2.78 Å
Zr ×1 at 0.2701 0.1055 0.5964; neighbours 1 N at 2.19 Å, 6 Se at 2.61–2.85 Å
Se ×1 at 0.9279 0.1422 0.6765; neighbours 3 Zr at 2.61–2.79 Å
Se ×1 at 0.3095 0.0652 0.9321; neighbours 4 Zr at 2.70–2.89 Å
Se ×1 at 0.9428 0.2688 0.1105; neighbours 3 Zr at 2.54–2.76 Å
Se ×1 at 0.5987 0.4163 0.8383; neighbours 4 Zr at 2.75–2.92 Å
Se ×1 at 0.4826 0.8453 0.6043; neighbours 4 Zr at 2.68–3.02 Å
Se ×1 at 0.3685 0.5829 0.1480; neighbours 4 Zr at 2.66–2.77 Å
Se ×1 at 0.2134 0.4345 0.5563; neighbours 4 Zr at 2.61–2.72 Å
Se ×1 at 0.5271 0.1623 0.3743; neighbours 4 Zr at 2.60–2.96 Å
N ×1 at 0.7017 0.8470 0.0764; neighbours 3 Zr at 2.01–2.19 Å
N ×1 at 0.0549 0.6867 0.8732; neighbours 3 Zr at 2.00–2.25 Å
N ×1 at 0.0676 0.8920 0.3346; neighbours 4 Zr at 2.11–2.25 Å
N ×1 at 0.8176 0.5975 0.4073; neighbours 4 Zr at 2.13–2.31 Å
Volume 378.8 Å³ per formula unit, formation energy -26.47 eV per formula unit

DyFe3B4O12
Space group R32 (No. 155), 60 atoms in the conventional cell
Cell: a = 9.519 Å, c = 7.518 Å
Dy ×3 at 0.0000 0.0000 0.5000; neighbours 12 O at 2.34–3.15 Å
Fe ×9 at 0.4504 0.4504 0.5000; neighbours 6 O at 1.97–2.02 Å
B ×9 at 0.2181 0.8848 0.3333; neighbours 3 O at 1.37 Å
B ×3 at 0.3333 0.6667 0.6667; neighbours 3 O at 1.37 Å
O ×18 at 0.2107 0.0247 0.3192; neighbours 1 B at 1.37 Å, 1 Fe at 1.97 Å, 1 Dy at 2.34 Å
O ×9 at 0.4776 0.8110 0.6667; neighbours 1 B at 1.37 Å, 2 Fe at 2.01 Å
O ×9 at 0.7409 0.0743 0.6667; neighbours 1 B at 1.37 Å, 2 Fe at 2.02 Å, 2 Dy at 3.15 Å
Volume 196.7 Å³ per formula unit, formation energy -50.31 eV per formula unit

Na3YHf3Si3S3O24
Space group P1 (No. 1), 111 atoms in the conventional cell
Cell: a = 8.926 Å, b = 8.929 Å, c = 22.772 Å, α = 90.25 °, β = 90.04 °, γ = 119.40 °
Na: neighbours 5 to 8 O at 2.24–3.03 Å
Y: neighbours 6 O at 2.10–2.52 Å
Hf: neighbours 6 O at 1.91–2.32 Å
Si: neighbours 4 O at 1.59–1.65 Å
S: neighbours 4 O at 1.45–1.49 Å
O: neighbours 0 to 1 S at 1.45–1.49 Å, 0 to 1 Y at 2.10–2.52 Å, 0 to 1 Si at 1.59–1.65 Å, 0 to 2 Na at 2.24–3.03 Å, 0 to 1 Hf at 1.91–2.32 Å
Volume 527.1 Å³ per formula unit, formation energy -102.59 eV per formula unit

Li2Mn2P3O12
Space group P-1 (No. 2), 38 atoms in the conventional cell
Cell: a = 8.110 Å, b = 8.111 Å, c = 8.552 Å, α = 89.26 °, β = 62.19 °, γ = 61.34 °
Li ×2 at 0.6706 0.5997 0.1124; neighbours 4 O at 1.85–2.41 Å
Li ×2 at 0.2059 0.8046 0.4528; neighbours 5 O at 2.00–2.15 Å
Mn ×2 at 0.6969 0.6542 0.4526; neighbours 6 O at 1.85–1.93 Å
Mn ×2 at 0.7274 0.1364 0.9217; neighbours 6 O at 1.85–2.22 Å
P ×2 at 0.2022 0.5433 0.2577; neighbours 4 O at 1.51–1.56 Å
P ×2 at 0.4953 0.0310 0.7474; neighbours 4 O at 1.51–1.54 Å
P ×2 at 0.2173 0.7397 0.7440; neighbours 4 O at 1.51–1.56 Å
O ×2 at 0.7157 0.4772 0.2881; neighbours 1 P at 1.56 Å, 1 Li at 1.87 Å, 1 Mn at 1.93 Å
O ×2 at 0.0051 0.5245 0.3165; neighbours 1 P at 1.52 Å, 1 Mn at 1.87 Å
O ×2 at 0.3880 0.3993 0.0728; neighbours 1 P at 1.51 Å, 1 Li at 1.85 Å, 1 Mn at 2.22 Å
O ×2 at 0.8044 0.2125 0.0746; neighbours 1 P at 1.51 Å, 1 Mn at 1.91 Å
O ×2 at 0.2773 0.5165 0.3994; neighbours 1 P at 1.56 Å, 1 Mn at 1.87 Å, 1 Li at 2.12 Å
O ×2 at 0.6757 0.8355 0.6011; neighbours 1 P at 1.53 Å, 1 Mn at 1.85 Å
O ×2 at 0.3674 0.0081 0.9335; neighbours 1 P at 1.51 Å, 1 Mn at 1.85 Å
O ×2 at 0.1401 0.7549 0.2562; neighbours 1 P at 1.54 Å, 1 Mn at 1.90 Å, 1 Li at 2.08 Å
O ×2 at 0.3235 0.1806 0.7061; neighbours 1 P at 1.54 Å, 1 Mn at 1.90 Å, 1 Li at 2.41 Å
O ×2 at 0.0139 0.8668 0.7350; neighbours 1 P at 1.51 Å, 1 Li at 2.07 Å, 1 Mn at 2.12 Å
O ×2 at 0.6130 0.1291 0.7603; neighbours 1 P at 1.54 Å, 2 Li at 2.00–2.05 Å, 1 Mn at 2.00 Å
O ×2 at 0.3920 0.7654 0.5804; neighbours 1 P at 1.56 Å, 1 Mn at 1.87 Å, 1 Li at 2.15 Å
Volume 210.1 Å³ per formula unit, formation energy -44.87 eV per formula unit

LiMg2
Space group Cm (No. 8), 12 atoms in the conventional cell
Cell: a = 11.459 Å, b = 3.178 Å, c = 7.377 Å, β = 105.06 °
Li ×2 at 0.3872 0.0000 0.2748; neighbours 8 Mg at 3.07–3.15 Å, 4 Li at 3.12–3.18 Å
Li ×2 at 0.0542 0.0000 0.6074; neighbours 8 Mg at 3.08–3.16 Å, 4 Li at 3.12–3.18 Å
Mg ×2 at 0.0005 0.0000 0.0068; neighbours 3 Li at 3.07–3.16 Å, 9 Mg at 3.12–3.18 Å
Mg ×2 at 0.1690 0.5000 0.3392; neighbours 5 Li at 3.09–3.14 Å, 7 Mg at 3.11–3.18 Å
Mg ×2 at 0.3371 0.0000 0.6670; neighbours 4 Li at 3.08–3.16 Å, 8 Mg at 3.11–3.18 Å
Mg ×2 at 0.2189 0.5000 0.9381; neighbours 4 Li at 3.11–3.15 Å, 8 Mg at 3.12–3.18 Å
Volume 64.8 Å³ per formula unit, formation energy -0.07 eV per formula unit

InSbSe3
Space group Pnma (No. 62), 20 atoms in the conventional cell
Cell: a = 9.662 Å, b = 3.959 Å, c = 13.762 Å
In ×4 at 0.6496 0.7500 0.0447; neighbours 6 Se at 2.66–2.85 Å
Sb ×4 at 0.5289 0.7500 0.6459; neighbours 3 Se at 2.63–2.70 Å
Se ×4 at 0.0036 0.7500 0.6193; neighbours 3 In at 2.66 Å
Se ×4 at 0.8050 0.7500 0.2096; neighbours 2 Sb at 2.70 Å, 1 In at 2.72 Å
Se ×4 at 0.6600 0.7500 0.4780; neighbours 1 Sb at 2.63 Å, 2 In at 2.85 Å
Volume 131.6 Å³ per formula unit, formation energy -2.35 eV per formula unit